Relaxed crystal structure (computed, from a machine-learned potential, ±0.7 kcal/mol per atom)

NaReS2O12
Space group P-1 (No. 2), 64 atoms in the conventional cell
Cell: a = 7.776 Å, b = 10.321 Å, c = 11.003 Å, α = 83.42 °, β = 89.98 °, γ = 89.93 °
Na ×2 at 0.3181 0.2390 0.1549; neighbours 7 O at 2.29–3.03 Å
Na ×2 at 0.1811 0.7368 0.6569; neighbours 7 O at 2.29–3.00 Å
Re ×2 at 0.0294 0.0869 0.9078; neighbours 5 O at 1.67–2.21 Å, 1 Re at 2.59 Å
Re ×2 at 0.4704 0.5876 0.4084; neighbours 5 O at 1.67–2.21 Å, 1 Re at 2.59 Å
S ×2 at 0.2906 0.8500 0.9395; neighbours 4 O at 1.42–1.55 Å
S ×2 at 0.2095 0.3510 0.4387; neighbours 4 O at 1.42–1.55 Å
S ×2 at 0.9229 0.0104 0.6843; neighbours 4 O at 1.42–1.58 Å
S ×2 at 0.5762 0.5122 0.1842; neighbours 4 O at 1.42–1.58 Å
O ×2 at 0.1347 0.1932 0.9841; neighbours 1 Re at 1.67 Å, 1 Na at 2.45 Å
O ×2 at 0.3650 0.6935 0.4852; neighbours 1 Re at 1.67 Å, 1 Na at 2.45 Å
O ×2 at 0.2338 0.9849 0.8760; neighbours 1 S at 1.55 Å, 1 Re at 1.96 Å
O ×2 at 0.2661 0.4861 0.3759; neighbours 1 S at 1.55 Å, 1 Re at 1.96 Å
O ×2 at 0.4711 0.8518 0.9596; neighbours 1 S at 1.42 Å, 1 Na at 2.33 Å
O ×2 at 0.0290 0.3528 0.4588; neighbours 1 S at 1.42 Å, 1 Na at 2.33 Å
O ×2 at 0.2241 0.7529 0.8696; neighbours 1 S at 1.43 Å, 1 Na at 2.39 Å
O ×2 at 0.2761 0.2544 0.3681; neighbours 1 S at 1.43 Å, 1 Na at 2.39 Å
O ×2 at 0.1991 0.8406 0.0648; neighbours 1 S at 1.54 Å, 1 Re at 1.96 Å
O ×2 at 0.3010 0.3405 0.5640; neighbours 1 S at 1.54 Å, 1 Re at 1.96 Å
O ×2 at 0.0155 0.1326 0.7298; neighbours 1 S at 1.58 Å, 1 Re at 1.97 Å
O ×2 at 0.4841 0.6343 0.2304; neighbours 1 S at 1.58 Å, 1 Re at 1.97 Å
O ×2 at 0.0480 0.9358 0.6275; neighbours 1 S at 1.43 Å, 1 Na at 2.29 Å
O ×2 at 0.4507 0.4381 0.1275; neighbours 1 S at 1.43 Å, 1 Na at 2.29 Å
O ×2 at 0.7753 0.0535 0.6157; neighbours 1 S at 1.42 Å
O ×2 at 0.7235 0.5553 0.1153; neighbours 1 S at 1.42 Å
O ×2 at 0.8820 0.9461 0.8128; neighbours 1 S at 1.53 Å, 1 Re at 2.21 Å, 1 Na at 2.46 Å
O ×2 at 0.6179 0.4473 0.3124; neighbours 1 S at 1.53 Å, 1 Re at 2.21 Å, 1 Na at 2.45 Å
O ×2 at 0.4645 0.1033 0.7053; neighbours 1 O at 1.26 Å
O ×2 at 0.0337 0.6041 0.2063; neighbours 1 O at 1.26 Å
O ×2 at 0.9368 0.5930 0.8358; neighbours 1 O at 1.27 Å, 2 Na at 2.64–3.00 Å
O ×2 at 0.5644 0.0943 0.3353; neighbours 1 O at 1.27 Å, 2 Na at 2.65–3.03 Å
O ×2 at 0.0883 0.5282 0.1334; neighbours 2 O at 1.26–1.27 Å
O ×2 at 0.4104 0.0267 0.6330; neighbours 2 O at 1.26–1.27 Å
Volume 219.3 Å³ per formula unit, formation energy -427 kcal/mol